Relaxed crystal structure (calculated, from a machine-learned potential, ±0.03 eV/atom)

PbMo6Br14
Space group Pn-3 (No. 201), 84 atoms in the conventional cell, origin choice 2
Cell: a = 13.465 Å
Mo ×24 at 0.6301 0.0282 0.9638; neighbours 5 Br at 2.58–2.61 Å, 4 Mo at 2.63 Å
Pb ×4 at 0.5000 0.5000 0.0000; neighbours 6 Br at 3.00 Å
Br ×8 at 0.1369 0.1369 0.3631; neighbours 3 Mo at 2.61 Å
Br ×24 at 0.8787 0.3091 0.0640; neighbours 3 Mo at 2.58–2.59 Å
Br ×24 at 0.3105 0.9262 0.4089; neighbours 1 Mo at 2.61 Å, 1 Pb at 3.00 Å
Volume 610.4 Å³ per formula unit, formation energy −0.779 eV/atom